Crystal structures (calculated, ±0.07 eV/atom)

### Al2O3
Space group P1 (No. 1), 100 atoms in the conventional cell
Cell: a = 9.815 Å, b = 10.112 Å, c = 10.332 Å, α = 91.10 °, β = 91.08 °, γ = 90.75 °
Al: neighbours 4 to 6 O at 1.69–2.15 Å
O: neighbours 2 to 4 Al at 1.69–2.15 Å
Volume 51.2 Å³ per formula unit, formation energy -3.276 eV/atom

### Li2FeSiO4
Space group Pc (No. 7), 16 atoms in the conventional cell
Cell: a = 4.930 Å, b = 5.419 Å, c = 7.858 Å, β = 128.30 °
Li ×2 at 0.5038 0.1818 0.0018
Li ×2 at 0.7524 0.6527 0.2528
Fe ×2 at 0.0078 0.8355 0.0126
Si ×2 at 0.2616 0.3265 0.2539
O ×2 at 0.9355 0.1886 0.0335
O ×2 at 0.1526 0.6103 0.2552
O ×2 at 0.5906 0.3263 0.2521
O ×2 at 0.3784 0.1770 0.4714
Volume 82.4 Å³ per formula unit, formation energy -2.512 eV/atom

### LiYb2Hg
Space group Fm-3m (No. 225), 16 atoms in the conventional cell
Cell: a = 7.496 Å
Li ×4 at 0.0000 0.0000 0.0000
Yb ×8 at 0.2500 0.7500 0.7500
Hg ×4 at 0.0000 0.0000 0.5000
Volume 105.3 Å³ per formula unit, formation energy -0.314 eV/atom

### U2AuSi3
Space group Pmm2 (No. 25), 6 atoms in the conventional cell
Cell: a = 3.934 Å, b = 4.139 Å, c = 7.103 Å
U ×1 at 0.5000 0.5000 0.9831
U ×1 at 0.5000 0.0000 0.5192
Si ×1 at 0.0000 0.0000 0.8330
Si ×1 at 0.0000 0.0000 0.1601
Si ×1 at 0.0000 0.5000 0.6724
Au ×1 at 0.0000 0.5000 0.3323
Volume 115.7 Å³ per formula unit, formation energy -0.469 eV/atom

### MgY3
Space group P6_3/mmc (No. 194), 8 atoms in the conventional cell
Cell: a = 7.029 Å, c = 5.621 Å
Y ×6 at 0.8303 0.1697 0.2500
Mg ×2 at 0.3333 0.6667 0.2500
Volume 120.2 Å³ per formula unit, formation energy 0.001 eV/atom

### Rb2Na2Sb2O3F10
Space group P2_1/m (No. 11), 38 atoms in the conventional cell
Cell: a = 6.028 Å, b = 18.374 Å, c = 6.040 Å, β = 90.06 °
Rb ×4 at 0.2487 0.9995 0.7491
Na ×4 at 0.7470 0.1093 0.7497
Sb ×4 at 0.2505 0.1290 0.2491
O ×2 at 0.1140 0.2500 0.7053
O ×2 at 0.9413 0.2500 0.8260
O ×2 at 0.2985 0.2500 0.8043
F ×4 at 0.2480 0.0210 0.2513
F ×4 at 0.0129 0.1062 0.4889
F ×4 at 0.4871 0.1043 0.0132
F ×4 at 0.4864 0.1046 0.4875
F ×4 at 0.0152 0.1047 0.0096
Volume 334.5 Å³ per formula unit, formation energy -2.259 eV/atom


Crystal structures (±0.05 eV per atom)

### TlCeMo2O8
Space group Pbcn (No. 60), 48 atoms in the conventional cell
Cell: a = 5.197 Å, b = 18.313 Å, c = 8.213 Å
Ce ×4 at 0.5000 0.9906 0.7500
Tl ×4 at 0.5000 0.2329 0.7500
Mo ×8 at 0.5157 0.6037 0.5254
O ×8 at 0.6125 0.6904 0.9672
O ×8 at 0.7865 0.8956 0.8516
O ×8 at 0.7559 0.9632 0.5024
O ×8 at 0.7351 0.5941 0.6931
Volume 195.4 Å³ per formula unit, formation energy -28.10 eV per formula unit

### MgMo2W2Te4Se2S2
Space group P1 (No. 1), 13 atoms in the conventional cell
Cell: a = 3.352 Å, b = 3.352 Å, c = 39.180 Å, α = 89.44 °, β = 89.41 °, γ = 60.00 °
Mg ×1 at 0.2233 0.2197 0.1834
Te ×1 at 0.2139 0.2002 0.3571
Te ×1 at 0.1761 0.1857 0.6933
Te ×1 at 0.2218 0.2072 0.2619
Te ×1 at 0.1842 0.1926 0.5978
Mo ×1 at 0.5570 0.5687 0.0695
Mo ×1 at 0.8845 0.8704 0.3094
W ×1 at 0.2003 0.1949 0.4774
W ×1 at 0.8468 0.8558 0.6456
Se ×1 at 0.2271 0.2385 0.0277
Se ×1 at 0.2202 0.2323 0.1114
S ×1 at 0.8703 0.8643 0.4390
S ×1 at 0.8637 0.8588 0.5158
Volume 381.2 Å³ per formula unit, formation energy -5.19 eV per formula unit

### CsCrBr3
Space group C2/c (No. 15), 20 atoms in the conventional cell
Cell: a = 7.558 Å, b = 12.830 Å, c = 6.459 Å, β = 91.70 °
Cs ×4 at 0.0000 0.3371 0.2500
Cr ×4 at 0.5000 0.5000 0.0000
Br ×4 at 0.0000 0.8437 0.2500
Br ×8 at 0.7463 0.4146 0.7177
Volume 156.5 Å³ per formula unit, formation energy -7.42 eV per formula unit

### Zr3V
Space group P6_3/mmc (No. 194), 8 atoms in the conventional cell
Cell: a = 6.239 Å, c = 4.945 Å
Zr ×6 at 0.3456 0.1728 0.7500
V ×2 at 0.6667 0.3333 0.2500
Volume 83.3 Å³ per formula unit, formation energy 0.66 eV per formula unit
Same arrangement of atoms: Ac3Zn